# Relaxed crystal structures (calculated, from a machine-learned potential, ±1.2 kcal/mol per atom)

### Ca2ZrTiO6
Space group Fm-3m (No. 225), 40 atoms in the conventional cell
Cell: a = 7.931 Å
Ca ×8 at 0.2500 0.2500 0.2500; neighbours 12 O at 2.80 Å
Zr ×4 at 0.5000 0.0000 0.0000; neighbours 6 O at 2.04 Å
Ti ×4 at 0.5000 0.5000 0.0000; neighbours 6 O at 1.92 Å
O ×24 at 0.2425 0.0000 0.0000; neighbours 1 Ti at 1.92 Å, 1 Zr at 2.04 Å, 4 Ca at 2.80 Å
Volume 124.7 Å³ per formula unit, formation energy -790 kcal/mol

---

### InNb3Se12
Space group C2/c (No. 15), 128 atoms in the conventional cell
Cell: a = 13.844 Å, b = 12.404 Å, c = 19.229 Å, β = 99.28 °
Nb ×4 at 0.5000 0.0009 0.7500; neighbours 8 Se at 2.62–2.78 Å
Nb ×4 at 0.5000 0.4681 0.7500; neighbours 8 Se at 2.63–2.70 Å
Nb ×8 at 0.4992 0.4835 0.5902; neighbours 8 Se at 2.52–2.73 Å
Nb ×8 at 0.5008 0.0049 0.5926; neighbours 8 Se at 2.58–2.74 Å
In ×8 at 0.2505 0.2313 0.7396; neighbours 8 Se at 2.88–3.52 Å
Se ×8 at 0.5584 0.3117 0.6716; neighbours 2 Se at 2.49–2.83 Å, 2 Nb at 2.66–2.69 Å, 1 In at 3.08 Å
Se ×8 at 0.9059 0.1143 0.6655; neighbours 1 Se at 2.35 Å, 2 Nb at 2.63 Å, 1 In at 3.38 Å
Se ×8 at 0.3638 0.9099 0.6566; neighbours 1 Se at 2.37 Å, 2 Nb at 2.64–2.69 Å, 1 In at 3.52 Å
Se ×8 at 0.1501 0.5489 0.6884; neighbours 2 Nb at 2.59–2.62 Å, 1 In at 2.88 Å
Se ×8 at 0.0386 0.1610 0.5155; neighbours 1 Se at 2.33 Å, 2 Nb at 2.70–2.73 Å
Se ×8 at 0.5212 0.1689 0.1672; neighbours 1 Se at 2.37 Å, 2 Nb at 2.58–2.68 Å, 1 In at 3.48 Å
Se ×8 at 0.9316 0.3323 0.1585; neighbours 1 Se at 2.49 Å, 2 Nb at 2.64–2.78 Å, 1 In at 3.26 Å
Se ×8 at 0.3472 0.5631 0.1465; neighbours 1 Se at 2.35 Å, 2 Nb at 2.58–2.69 Å, 1 In at 3.50 Å
Se ×8 at 0.3507 0.4836 0.3193; neighbours 2 Nb at 2.52–2.70 Å, 1 Se at 2.83 Å, 1 In at 3.14 Å
Se ×8 at 0.1207 0.0954 0.0095; neighbours 1 Se at 2.33 Å, 2 Nb at 2.65–2.71 Å
Se ×8 at 0.4036 0.1238 0.9893; neighbours 1 Se at 2.32 Å, 2 Nb at 2.66–2.73 Å
Se ×8 at 0.1413 0.5565 0.0155; neighbours 1 Se at 2.32 Å, 2 Nb at 2.70–2.74 Å
Volume 407.3 Å³ per formula unit, formation energy -217 kcal/mol

---

### Zn7Cu8Mo12O48
Space group P1 (No. 1), 75 atoms in the conventional cell
Cell: a = 5.100 Å, b = 10.547 Å, c = 17.728 Å, α = 89.18 °, β = 89.96 °, γ = 89.89 °
Zn: neighbours 6 O at 2.02–2.17 Å
Cu: neighbours 4 to 6 O at 1.92–2.37 Å
Mo: neighbours 4 O at 1.72–1.84 Å
O: neighbours 1 Mo at 1.72–1.84 Å, 0 to 2 Zn at 2.02–2.17 Å, 0 to 2 Cu at 1.92–2.37 Å
Volume 953.5 Å³ per formula unit, formation energy -2959 kcal/mol

---

### ZrGe3N2O9
Space group P2_1 (No. 4), 30 atoms in the conventional cell
Cell: a = 7.388 Å, b = 9.570 Å, c = 8.370 Å, β = 113.56 °
Zr ×2 at 0.9549 0.5491 0.8439; neighbours 5 O at 1.97–2.05 Å
Ge ×2 at 0.2894 0.1322 0.6189; neighbours 3 O at 1.67–1.71 Å, 1 N at 2.26 Å
Ge ×2 at 0.6549 0.2682 0.8974; neighbours 4 O at 1.70–1.81 Å
Ge ×2 at 0.2477 0.2585 0.9291; neighbours 4 O at 1.70–1.82 Å
N ×2 at 0.5741 0.4180 0.3585; neighbours 1 O at 1.13 Å, 1 Ge at 2.26 Å
N ×2 at 0.3542 0.5840 0.6457
O ×2 at 0.4214 0.3996 0.3564; neighbours 1 N at 1.13 Å
O ×2 at 0.7818 0.4161 0.8948; neighbours 1 Ge at 1.70 Å, 1 Zr at 1.97 Å
O ×2 at 0.1096 0.3893 0.7970; neighbours 1 Ge at 1.71 Å, 1 Zr at 2.04 Å
O ×2 at 0.8573 0.6122 0.5912; neighbours 1 Ge at 1.67 Å, 1 Zr at 2.03 Å
O ×2 at 0.2086 0.6195 0.0270; neighbours 1 Ge at 1.71 Å, 1 Zr at 2.00 Å
O ×2 at 0.8102 0.7115 0.9012; neighbours 1 Ge at 1.70 Å, 1 Zr at 2.05 Å
O ×2 at 0.4965 0.2334 0.6722; neighbours 2 Ge at 1.71–1.81 Å
O ×2 at 0.5014 0.2973 0.0076; neighbours 2 Ge at 1.75 Å
O ×2 at 0.2094 0.1114 0.7818; neighbours 2 Ge at 1.70–1.82 Å
Volume 271.2 Å³ per formula unit, formation energy -458 kcal/mol

---

### Ni3Te4
Space group C2/m (No. 12), 14 atoms in the conventional cell
Cell: a = 12.550 Å, b = 3.939 Å, c = 6.707 Å, β = 121.98 °
Ni ×2 at 0.5000 0.5000 0.5000; neighbours 6 Te at 2.64 Å, 2 Ni at 2.71 Å
Ni ×4 at 0.7541 0.5000 0.7665; neighbours 6 Te at 2.57–2.66 Å, 1 Ni at 2.71 Å
Te ×4 at 0.1211 0.0000 0.9629; neighbours 4 Ni at 2.57–2.64 Å
Te ×4 at 0.1295 0.5000 0.4650; neighbours 5 Ni at 2.64–2.66 Å
Volume 140.6 Å³ per formula unit, formation energy -48 kcal/mol

---

### MgPr5
Space group R32 (No. 155), 18 atoms in the conventional cell
Cell: a = 6.187 Å, c = 17.202 Å
Pr ×9 at 0.6831 0.0164 0.1667; neighbours 12 Pr at 3.49–4.91 Å, 2 Mg at 3.50 Å
Pr ×6 at 0.3333 0.6667 0.0032; neighbours 12 Pr at 3.55–4.91 Å, 3 Mg at 3.57 Å
Mg ×3 at 0.0000 0.0000 0.0000; neighbours 12 Pr at 3.50–3.57 Å
Volume 190.1 Å³ per formula unit, formation energy 0 kcal/mol